# Mo fluorides (calculated, from a machine-learned potential, ±0.03 eV per atom of the compound)

- MoF3: F per Mo 3.00, formation energy per Mo -9.58 eV, formation energy per F -3.19 eV
- MoF5: F per Mo 5.00, formation energy per Mo -14.60 eV, formation energy per F -2.92 eV
- MoF6: F per Mo 6.00, formation energy per Mo -16.84 eV, formation energy per F -2.81 eV

2 MoF5 + F2 -> 2 MoF6: -4.48 ± 0.3 eV, or -2.24 per F


# Na chlorides (±3 kJ/mol per atom of the compound)

compound,Cl per Na,formation energy per Na (kJ/mol),formation energy per Cl (kJ/mol)
NaCl,1.00,-413,-413
NaCl3,3.00,-417,-139